Crystal structures (computed, from a machine-learned potential, ±3 kJ/mol per atom)

Au3N3Br8
Space group P1 (No. 1), 28 atoms in the conventional cell
Cell: a = 6.569 Å, b = 7.965 Å, c = 16.088 Å, α = 88.63 °, β = 85.08 °, γ = 78.84 °
Au ×1 at 0.9467 0.0278 0.9995; neighbours 4 Br at 2.41–2.47 Å
Au ×1 at 0.5168 0.4751 0.4939; neighbours 4 Br at 2.42 Å
Au ×1 at 0.8179 0.7312 0.8255; neighbours 3 Br at 2.41–2.50 Å, 1 Au at 2.54 Å
Au ×1 at 0.1513 0.2782 0.1672; neighbours 3 Br at 2.41–2.50 Å, 1 Au at 2.53 Å
Au ×1 at 0.7030 0.7138 0.6798; neighbours 3 Br at 2.42–2.55 Å, 1 Au at 2.54 Å
Au ×1 at 0.3004 0.2605 0.3075; neighbours 3 Br at 2.41–2.58 Å, 1 Au at 2.53 Å
Br ×1 at 0.9039 0.4233 0.8231; neighbours 1 Au at 2.41 Å
Br ×1 at 0.2172 0.5649 0.1527; neighbours 1 Au at 2.41 Å
Br ×1 at 0.0497 0.7463 0.6279; neighbours 1 Au at 2.42 Å
Br ×1 at 0.9411 0.3360 0.3617; neighbours 1 Au at 2.41 Å
Br ×1 at 0.3778 0.6672 0.7505; neighbours 1 Au at 2.42 Å
Br ×1 at 0.6459 0.1844 0.2371; neighbours 1 Au at 2.42 Å, 1 Br at 2.88 Å
Br ×1 at 0.7231 0.0391 0.8133; neighbours 1 Au at 2.42 Å
Br ×1 at 0.1393 0.9776 0.1874; neighbours 1 Au at 2.42 Å
Br ×1 at 0.9484 0.7298 0.9669; neighbours 2 Au at 2.44–2.50 Å
Br ×1 at 0.9637 0.3187 0.0372; neighbours 2 Au at 2.43–2.50 Å
Br ×1 at 0.5821 0.7505 0.5332; neighbours 2 Au at 2.42–2.55 Å
Br ×1 at 0.4376 0.2060 0.4530; neighbours 2 Au at 2.42–2.58 Å
Br ×1 at 0.7233 0.3222 0.5997; neighbours 1 Au at 2.43 Å
Br ×1 at 0.3189 0.6323 0.3871; neighbours 1 Au at 2.42 Å
Br ×1 at 0.2747 0.0123 0.9172; neighbours 1 Au at 2.41 Å
Br ×1 at 0.6024 0.0471 0.0770; neighbours 1 Au at 2.47 Å, 1 Br at 2.88 Å
N ×1 at 0.2850 0.0980 0.6753; neighbours 1 N at 1.10 Å
N ×1 at 0.8900 0.9134 0.3882
N ×1 at 0.4342 0.4336 0.9417
N ×1 at 0.6959 0.6403 0.1921; neighbours 1 N at 1.10 Å
N ×1 at 0.2300 0.2346 0.6625; neighbours 1 N at 1.10 Å
N ×1 at 0.6797 0.7360 0.2415; neighbours 1 N at 1.10 Å
Volume 411.4 Å³ per formula unit, formation energy 505 kJ/mol

---

AuN2Br3
Space group C2/m (No. 12), 12 atoms in the conventional cell
Cell: a = 9.080 Å, b = 6.872 Å, c = 5.682 Å, β = 127.94 °
Au ×2 at 0.5000 0.5000 0.0000; neighbours 2 N at 1.91 Å
Br ×2 at 0.0000 0.5000 0.5000; neighbours 2 N at 2.10 Å
Br ×4 at 0.2516 0.5000 0.2714; neighbours 1 N at 1.84 Å
N ×4 at 0.2664 0.5000 0.6084; neighbours 2 Br at 1.84–2.10 Å, 1 Au at 1.91 Å
Volume 139.8 Å³ per formula unit, formation energy 631 kJ/mol

---

Rb2NaAuBr6
Space group Fm-3m (No. 225), 40 atoms in the conventional cell
Cell: a = 10.780 Å
Rb ×8 at 0.2500 0.7500 0.7500; neighbours 12 Br at 3.81 Å
Na ×4 at 0.0000 0.0000 0.0000; neighbours 6 Br at 2.80 Å
Au ×4 at 0.0000 0.5000 0.0000; neighbours 6 Br at 2.59 Å
Br ×24 at 0.7406 0.0000 0.0000; neighbours 1 Au at 2.59 Å, 1 Na at 2.80 Å, 4 Rb at 3.81 Å
Volume 313.1 Å³ per formula unit, formation energy -1057 kJ/mol

---

AuBrO2
Space group C222_1 (No. 20), 16 atoms in the conventional cell
Cell: a = 7.260 Å, b = 10.694 Å, c = 3.799 Å
Au ×4 at 0.7629 0.0000 0.5000; neighbours 2 O at 2.04 Å, 2 Br at 2.49 Å
Br ×4 at 0.0000 0.1436 0.2500; neighbours 2 Au at 2.49 Å
O ×8 at 0.9106 0.3914 0.7099; neighbours 1 O at 1.33 Å, 1 Au at 2.04 Å
Volume 73.7 Å³ per formula unit, formation energy 59 kJ/mol

---

RbAuBr3
Space group C2/m (No. 12), 20 atoms in the conventional cell
Cell: a = 12.164 Å, b = 7.121 Å, c = 8.604 Å, β = 118.03 °
Rb ×4 at 0.7733 0.5000 0.2586; neighbours 9 Br at 3.41–3.68 Å
Au ×2 at 0.5000 0.5000 0.5000; neighbours 4 Br at 2.44 Å
Au ×2 at 0.0000 0.5000 0.0000; neighbours 2 Br at 2.40 Å
Br ×8 at 0.9490 0.7594 0.6571; neighbours 1 Au at 2.44 Å, 3 Rb at 3.55–3.61 Å
Br ×4 at 0.2234 0.5000 0.1352; neighbours 1 Au at 2.40 Å, 3 Rb at 3.41–3.68 Å
Volume 164.5 Å³ per formula unit, formation energy -442 kJ/mol

---

RbAuBr3
Space group Pm-3m (No. 221), 5 atoms in the conventional cell
Cell: a = 5.287 Å
Rb ×1 at 0.5000 0.5000 0.5000; neighbours 12 Br at 3.74 Å
Au ×1 at 0.0000 0.0000 0.0000; neighbours 6 Br at 2.64 Å
Br ×3 at 0.5000 0.0000 0.0000; neighbours 2 Au at 2.64 Å, 4 Rb at 3.74 Å
Volume 147.8 Å³ per formula unit, formation energy -413 kJ/mol


Crystal structures (±1.2 kcal/mol per atom)

AuTaBr
Space group F-43m (No. 216), 12 atoms in the conventional cell
Cell: a = 6.234 Å
Ta ×4 at 0.5000 0.0000 0.0000
Au ×4 at 0.0000 0.5000 0.5000
Br ×4 at 0.2500 0.2500 0.2500
Volume 60.6 Å³ per formula unit, formation energy 82 kcal/mol

---

AuTiBr
Space group Pm (No. 6), 3 atoms in the conventional cell
Cell: a = 3.265 Å, b = 3.215 Å, c = 6.222 Å, β = 91.03 °
Ti ×1 at 0.0831 0.5000 0.1073
Au ×1 at 0.5907 0.0000 0.3473
Br ×1 at 0.0762 0.0000 0.7954
Volume 65.3 Å³ per formula unit, formation energy −23 kcal/mol

---

AuC
Space group P4/mmm (No. 123), 2 atoms in the conventional cell
Cell: a = 2.832 Å, c = 3.895 Å
Au ×1 at 0.5000 0.5000 0.5000
C ×1 at 0.5000 0.5000 0.0000
Volume 31.2 Å³ per formula unit, formation energy 100 kcal/mol

---

AuC
Space group I-4m2 (No. 119), 4 atoms in the conventional cell
Cell: a = 2.939 Å, c = 6.229 Å
Au ×2 at 0.0000 0.5000 0.7500
C ×2 at 0.5000 0.5000 0.5000
Volume 26.9 Å³ per formula unit, formation energy 95 kcal/mol

---

CuAu2C4N4Cl4O6
Space group P-1 (No. 2), 21 atoms in the conventional cell
Cell: a = 7.077 Å, b = 7.999 Å, c = 8.200 Å, α = 114.57 °, β = 98.47 °, γ = 101.81 °
Cu ×1 at 0.5000 0.0000 0.5000
Au ×1 at 0.0000 0.0000 0.0000
Au ×1 at 0.5000 0.5000 0.5000
C ×2 at 0.1942 0.9738 0.1818
C ×2 at 0.4909 0.3582 0.2313
N ×2 at 0.3070 0.9737 0.2985
N ×2 at 0.4767 0.2731 0.0735
Cl ×2 at 0.9582 0.2490 0.2454
Cl ×2 at 0.3273 0.6828 0.4256
O ×2 at 0.1235 0.2240 0.6201
O ×2 at 0.2302 0.1636 0.6966
O ×2 at 0.0705 0.4728 0.9795
Volume 398.9 Å³ per formula unit, formation energy 95 kcal/mol

---

AuH3C2NCl
Space group P2_1/m (No. 11), 16 atoms in the conventional cell
Cell: a = 4.067 Å, b = 6.137 Å, c = 8.937 Å, β = 94.02 °
H ×4 at 0.7147 0.3963 0.1277
H ×2 at 0.3641 0.2500 0.0493
Au ×2 at 0.1319 0.2500 0.5865
C ×2 at 0.6781 0.7500 0.6054
C ×2 at 0.4344 0.7500 0.8639
N ×2 at 0.4313 0.2500 0.2790
Cl ×2 at 0.0930 0.7500 0.1879
Volume 111.3 Å³ per formula unit, formation energy −7 kcal/mol

---

AuH16C6N4S2ClO4
Space group Pbcn (No. 60), 136 atoms in the conventional cell
Cell: a = 13.762 Å, b = 16.551 Å, c = 6.248 Å
H ×8 at 0.1739 0.8615 0.5834
H ×8 at 0.4201 0.8363 0.4759
H ×8 at 0.0611 0.9398 0.4337
H ×8 at 0.1538 0.0055 0.3391
H ×8 at 0.1167 0.9213 0.1822
H ×8 at 0.3752 0.7531 0.7481
H ×8 at 0.2930 0.8291 0.8312
H ×8 at 0.2549 0.7530 0.6467
Au ×4 at 0.5000 0.9496 0.2500
C ×8 at 0.2928 0.8893 0.4080
C ×8 at 0.1289 0.9431 0.3446
C ×8 at 0.3155 0.7912 0.6968
S ×8 at 0.3355 0.9473 0.1973
N ×8 at 0.1990 0.8926 0.4553
N ×8 at 0.3497 0.8407 0.5206
Cl ×4 at 0.0000 0.8022 0.7500
O ×8 at 0.9211 0.8527 0.6764
O ×8 at 0.0339 0.7524 0.5764
Volume 355.8 Å³ per formula unit, formation energy −125 kcal/mol

---

AuH8C2N4S2Cl
Space group C2/c (No. 15), 72 atoms in the conventional cell
Cell: a = 7.690 Å, b = 15.193 Å, c = 7.896 Å, β = 106.98 °
H ×8 at 0.0953 0.5742 0.0264
H ×8 at 0.1737 0.5086 0.2166
H ×8 at 0.1044 0.7233 0.0499
H ×8 at 0.2646 0.7713 0.2291
Au ×4 at 0.5000 0.5000 0.5000
C ×8 at 0.2323 0.6393 0.2479
S ×8 at 0.3667 0.6363 0.4658
N ×8 at 0.1618 0.5682 0.1577
N ×8 at 0.1943 0.7174 0.1718
Cl ×4 at 0.5000 0.8756 0.2500
Volume 220.6 Å³ per formula unit, formation energy −103 kcal/mol